# Relaxed crystal structures (calculated, from a machine-learned potential, ±1.2 kcal/mol per atom)

C3N
Space group Pm (No. 6), 4 atoms in the conventional cell
Cell: a = 3.724 Å, b = 2.414 Å, c = 3.838 Å, β = 112.72 °
C ×1 at 0.9157 0.0000 0.6661; neighbours 1 C at 1.39 Å, 2 N at 1.40 Å
C ×1 at 0.5830 0.0000 0.3331; neighbours 3 C at 1.39 Å
C ×1 at 0.4166 0.5000 0.1668; neighbours 1 N at 1.39 Å, 2 C at 1.39 Å
N ×1 at 0.0847 0.5000 0.8340; neighbours 3 C at 1.39 Å
Volume 31.8 Å³ per formula unit, formation energy 35 kcal/mol

---

Li8Fe7P8O32
Space group Cm (No. 8), 110 atoms in the conventional cell
Cell: a = 9.362 Å, b = 11.863 Å, c = 11.127 Å, β = 114.30 °
Li ×4 at 0.8694 0.3805 0.4835; neighbours 6 O at 1.95–2.29 Å
Li ×4 at 0.8796 0.8786 0.5035; neighbours 6 O at 1.99–2.23 Å
Li ×4 at 0.8784 0.8809 0.0034; neighbours 6 O at 1.95–2.26 Å
Li ×4 at 0.8657 0.6154 0.0061; neighbours 6 O at 2.05–2.36 Å
Fe ×2 at 0.2464 0.5000 0.2219; neighbours 6 O at 2.03–2.22 Å
Fe ×4 at 0.5230 0.7497 0.2787; neighbours 6 O at 1.96–2.17 Å
Fe ×2 at 0.2226 0.5000 0.7176; neighbours 6 O at 2.05–2.21 Å
Fe ×2 at 0.7220 0.5000 0.7160; neighbours 6 O at 2.05–2.22 Å
Fe ×4 at 0.0012 0.7498 0.7791; neighbours 6 O at 2.01–2.25 Å
P ×4 at 0.2201 0.7506 0.1003; neighbours 4 O at 1.52–1.57 Å
P ×2 at 0.6143 0.5000 0.4004; neighbours 4 O at 1.53 Å
P ×2 at 0.1184 0.5000 0.4101; neighbours 4 O at 1.48–1.58 Å
P ×4 at 0.1314 0.7494 0.5909; neighbours 4 O at 1.51–1.55 Å
P ×2 at 0.0347 0.5000 0.9057; neighbours 4 O at 1.52–1.55 Å
P ×2 at 0.5343 0.5000 0.9050; neighbours 4 O at 1.50–1.57 Å
O ×2 at 0.0425 0.5000 0.0465; neighbours 1 P at 1.54 Å, 2 Li at 2.05 Å, 1 Fe at 2.09 Å
O ×2 at 0.5348 0.5000 0.0401; neighbours 1 P at 1.50 Å, 2 Li at 1.95 Å
O ×4 at 0.5630 0.7495 0.1110; neighbours 1 P at 1.52 Å, 1 Fe at 2.05 Å, 2 Li at 2.26–2.36 Å
O ×4 at 0.8345 0.3447 0.1750; neighbours 1 P at 1.53 Å, 1 Fe at 2.01 Å, 1 Li at 2.07 Å
O ×4 at 0.3213 0.6443 0.1685; neighbours 1 P at 1.57 Å, 2 Fe at 2.03–2.17 Å, 1 Li at 2.13 Å
O ×4 at 0.1467 0.6038 0.3343; neighbours 1 P at 1.58 Å, 2 Fe at 2.04–2.22 Å, 1 Li at 2.23 Å
O ×4 at 0.6392 0.3917 0.3345; neighbours 1 P at 1.54 Å, 1 Fe at 1.96 Å, 1 Li at 2.11 Å
O ×2 at 0.9660 0.5000 0.4215; neighbours 1 P at 1.48 Å, 2 Li at 1.95 Å
O ×2 at 0.9522 0.0000 0.4036; neighbours 1 P at 1.53 Å, 2 Li at 2.10 Å, 1 Fe at 2.14 Å
O ×4 at 0.9990 0.7473 0.4492; neighbours 1 P at 1.55 Å, 1 Fe at 2.00 Å, 2 Li at 2.07–2.14 Å
O ×2 at 0.7486 0.5000 0.5396; neighbours 1 P at 1.54 Å, 2 Li at 2.06 Å, 1 Fe at 2.08 Å
O ×2 at 0.7606 0.0000 0.5450; neighbours 1 P at 1.54 Å, 2 Li at 1.99 Å, 1 Fe at 2.09 Å
O ×4 at 0.7932 0.7507 0.5910; neighbours 1 P at 1.51 Å, 2 Li at 2.13–2.25 Å, 1 Fe at 2.19 Å
O ×4 at 0.1001 0.3515 0.6646; neighbours 1 P at 1.55 Å, 2 Fe at 2.05–2.21 Å, 1 Li at 2.29 Å
O ×4 at 0.0969 0.8530 0.6591; neighbours 1 P at 1.55 Å, 2 Fe at 2.05–2.25 Å, 1 Li at 2.08 Å
O ×4 at 0.9325 0.8972 0.8281; neighbours 1 P at 1.57 Å, 2 Fe at 2.01–2.21 Å, 1 Li at 2.22 Å
O ×4 at 0.9319 0.3974 0.8342; neighbours 1 P at 1.55 Å, 2 Fe at 2.04–2.22 Å, 1 Li at 2.24 Å
O ×2 at 0.1954 0.5000 0.9028; neighbours 1 P at 1.52 Å, 2 Li at 2.15 Å, 1 Fe at 2.18 Å
O ×2 at 0.6959 0.5000 0.9013; neighbours 1 P at 1.53 Å, 2 Li at 2.06 Å, 1 Fe at 2.17 Å
O ×4 at 0.7034 0.7491 0.9577; neighbours 1 P at 1.53 Å, 1 Fe at 2.11 Å, 2 Li at 2.11–2.17 Å
Volume 563.2 Å³ per formula unit, formation energy -3013 kcal/mol

---

VP3O9
Space group Cc (No. 9), 52 atoms in the conventional cell
Cell: a = 13.149 Å, b = 6.424 Å, c = 9.407 Å, β = 127.09 °
V ×4 at 0.2533 0.2369 0.6057; neighbours 6 O at 1.97–2.03 Å
P ×4 at 0.3911 0.8980 0.9292; neighbours 4 O at 1.48–1.57 Å
P ×4 at 0.9955 0.0559 0.8396; neighbours 4 O at 1.48–1.58 Å
P ×4 at 0.1144 0.4158 0.7821; neighbours 4 O at 1.48–1.58 Å
O ×4 at 0.3766 0.0412 0.7941; neighbours 1 P at 1.48 Å, 1 V at 1.97 Å
O ×4 at 0.0207 0.4410 0.1169; neighbours 2 P at 1.57 Å
O ×4 at 0.9179 0.8271 0.3931; neighbours 2 P at 1.57 Å
O ×4 at 0.1497 0.5291 0.9443; neighbours 1 P at 1.49 Å, 1 V at 1.98 Å
O ×4 at 0.0256 0.7748 0.2477; neighbours 2 P at 1.58 Å
O ×4 at 0.6129 0.4710 0.0053; neighbours 1 P at 1.49 Å, 1 V at 2.00 Å
O ×4 at 0.9063 0.9086 0.6958; neighbours 1 P at 1.48 Å, 1 V at 1.98 Å
O ×4 at 0.2185 0.3456 0.7752; neighbours 1 P at 1.48 Å, 1 V at 2.03 Å
O ×4 at 0.7824 0.6144 0.4379; neighbours 1 P at 1.48 Å, 1 V at 2.00 Å
Volume 158.5 Å³ per formula unit, formation energy -748 kcal/mol